## Lowest-energy products of mixtures of solids, 0 K (calculated)

Ce2Te3 + Ga: no products of lower energy found
3 NiI2 + 2 Cr = 3 Ni + 2 CrI3   -1.66 ± 0.2 eV
Yb2O3 + RuO2: no products of lower energy found
SrCl2 + PaCl5: no products of lower energy found
SrI2 + Mg: no products of lower energy found
AlCl3 + UCl6: no products of lower energy found
Bi2O3 + 2 Sm = 2 Bi + Sm2O3   -12.92 ± 0.14 eV
EuSe + P2Se5 = 2 Se + PSe + EuPSe3   -0.82 ± 0.3 eV
ThS2 + ReS2: no products of lower energy found
AsF3 + 2 IrF4 = AsF5 + 2 IrF3   -1.61 ± 0.1 eV